# Crystal structures (calculated, machine-learned potential, ±0.05 eV/atom)

### LiNi9O13
Space group P1 (No. 1), 23 atoms in the conventional cell
Cell: a = 2.857 Å, b = 5.016 Å, c = 15.297 Å, α = 86.40 °, β = 85.17 °, γ = 81.09 °
Li ×1 at 0.7748 0.3502 0.0380; neighbours 5 O at 1.87–2.03 Å
Ni ×1 at 0.9095 0.4610 0.5045; neighbours 6 O at 1.99–2.17 Å
Ni ×1 at 0.6326 0.8382 0.0536; neighbours 6 O at 1.95–2.24 Å
Ni ×1 at 0.7232 0.2647 0.8766; neighbours 5 O at 1.83–2.08 Å
Ni ×1 at 0.2703 0.9135 0.4080; neighbours 5 O at 1.96–2.06 Å
Ni ×1 at 0.6681 0.9702 0.5858; neighbours 5 O at 1.90–2.27 Å
Ni ×1 at 0.1482 0.3353 0.1845; neighbours 6 O at 1.86–1.96 Å
Ni ×1 at 0.2000 0.7665 0.8773; neighbours 6 O at 1.83–1.95 Å
Ni ×1 at 0.5355 0.3948 0.3413; neighbours 6 O at 1.82–2.16 Å
Ni ×1 at 0.3067 0.4986 0.6749; neighbours 5 O at 1.84–2.04 Å
O ×1 at 0.0949 0.0438 0.9630; neighbours 4 Ni at 1.94–2.24 Å, 1 Li at 2.03 Å
O ×1 at 0.5640 0.5361 0.2284; neighbours 3 Ni at 1.82–1.90 Å
O ×1 at 0.2608 0.4471 0.8085; neighbours 4 Ni at 1.84–2.08 Å
O ×1 at 0.1723 0.5698 0.0848; neighbours 3 Ni at 1.87–2.03 Å, 2 Li at 1.91–2.00 Å
O ×1 at 0.7093 0.5910 0.9367; neighbours 4 Ni at 1.86–2.22 Å, 1 Li at 1.91 Å
O ×1 at 0.7031 0.1292 0.1395; neighbours 3 Ni at 1.86–2.07 Å, 1 Li at 1.87 Å
O ×1 at 0.6986 0.9553 0.8216; neighbours 3 Ni at 1.83–1.94 Å
O ×1 at 0.1506 0.1667 0.3033; neighbours 4 Ni at 1.85–2.01 Å
O ×1 at 0.7237 0.7353 0.6882; neighbours 3 Ni at 1.84–1.90 Å
O ×1 at 0.8792 0.6429 0.3843; neighbours 5 Ni at 1.88–2.16 Å
O ×1 at 0.8906 0.2854 0.6279; neighbours 4 Ni at 1.93–2.03 Å
O ×1 at 0.5210 0.2138 0.4579; neighbours 5 Ni at 1.95–2.27 Å
O ×1 at 0.2714 0.7491 0.5323; neighbours 5 Ni at 1.96–2.17 Å
Volume 215.5 Å³ per formula unit, formation energy -1.003 eV/atom

---

### Mo2WTe4Se2
Space group P3m1 (No. 156), 9 atoms in the conventional cell
Cell: a = 3.432 Å, c = 29.530 Å
Te ×1 at 0.0000 0.0000 0.0588; neighbours 3 Mo at 2.70 Å
Te ×1 at 0.0000 0.0000 0.5109; neighbours 3 W at 2.70 Å
Te ×1 at 0.0000 0.0000 0.1829; neighbours 3 Mo at 2.70 Å
Te ×1 at 0.0000 0.0000 0.6353; neighbours 3 W at 2.70 Å
Mo ×1 at 0.6667 0.3333 0.1208; neighbours 6 Te at 2.70 Å, 6 Mo at 3.43 Å
Mo ×1 at 0.0000 0.0000 0.3470; neighbours 6 Se at 2.56 Å
W ×1 at 0.6667 0.3333 0.5732; neighbours 6 Te at 2.70 Å, 6 W at 3.43 Å
Se ×1 at 0.6667 0.3333 0.4017; neighbours 3 Mo at 2.56 Å
Se ×1 at 0.6667 0.3333 0.2923; neighbours 3 Mo at 2.56 Å
Volume 301.1 Å³ per formula unit, formation energy -0.355 eV/atom

---

### Fe2P2O7
Space group P-1 (No. 2), 11 atoms in the conventional cell
Cell: a = 4.457 Å, b = 5.252 Å, c = 5.445 Å, α = 104.00 °, β = 97.79 °, γ = 98.70 °
Fe ×2 at 0.4872 0.8139 0.1965; neighbours 6 O at 2.01–2.39 Å
P ×2 at 0.9081 0.7175 0.7149; neighbours 4 O at 1.52–1.57 Å
O ×2 at 0.2137 0.8808 0.8723; neighbours 1 P at 1.52 Å, 2 Fe at 2.07–2.14 Å
O ×2 at 0.7217 0.5691 0.8685; neighbours 1 P at 1.52 Å, 2 Fe at 2.01–2.39 Å
O ×2 at 0.7200 0.8782 0.5795; neighbours 1 P at 1.52 Å, 2 Fe at 2.12–2.18 Å
O ×1 at 0.0000 0.5000 0.5000; neighbours 2 P at 1.57 Å
Volume 120.3 Å³ per formula unit, formation energy -2.238 eV/atom

---

### GaMo3S6
Space group Imm2 (No. 44), 80 atoms in the conventional cell
Cell: a = 6.930 Å, b = 20.796 Å, c = 9.801 Å
Ga ×2 at 0.0000 0.5000 0.2530; neighbours 4 S at 2.16 Å
Ga ×2 at 0.5000 0.5000 0.4995; neighbours 4 S at 2.29–2.31 Å
Ga ×4 at 0.0000 0.6669 0.0003; neighbours 4 S at 2.27–2.30 Å
Mo ×4 at 0.2976 0.5000 0.8902; neighbours 6 S at 2.28–2.62 Å, 3 Mo at 2.81–2.88 Å
Mo ×8 at 0.7922 0.6698 0.4005; neighbours 6 S at 2.28–2.63 Å, 3 Mo at 2.80–2.88 Å
Mo ×4 at 0.0000 0.9287 0.5981; neighbours 6 S at 2.29–2.63 Å, 2 Mo at 2.88 Å
Mo ×4 at 0.0000 0.6004 0.6076; neighbours 6 S at 2.28–2.63 Å, 3 Mo at 2.80–2.88 Å
Mo ×4 at 0.5000 0.7650 0.1029; neighbours 6 S at 2.34–2.61 Å, 3 Mo at 2.80 Å
S ×4 at 0.2720 0.0000 0.1328; neighbours 1 Ga at 2.29 Å, 3 Mo at 2.57–2.63 Å
S ×8 at 0.2697 0.6671 0.1361; neighbours 1 Ga at 2.30 Å, 3 Mo at 2.58–2.63 Å
S ×4 at 0.5000 0.9236 0.3651; neighbours 1 Ga at 2.30 Å, 3 Mo at 2.57–2.62 Å
S ×4 at 0.5000 0.5910 0.3637; neighbours 1 Ga at 2.31 Å, 3 Mo at 2.63 Å
S ×4 at 0.0000 0.7557 0.8652; neighbours 1 Ga at 2.27 Å, 3 Mo at 2.57–2.61 Å
S ×4 at 0.2498 0.0000 0.6207; neighbours 1 Ga at 2.16 Å, 3 Mo at 2.28 Å
S ×8 at 0.2683 0.6683 0.6363; neighbours 3 Mo at 2.34 Å
S ×4 at 0.5000 0.5895 0.8603; neighbours 3 Mo at 2.35 Å
S ×4 at 0.0000 0.7579 0.3690; neighbours 3 Mo at 2.34 Å
S ×4 at 0.5000 0.9145 0.8772; neighbours 1 Ga at 2.16 Å, 3 Mo at 2.28 Å
Volume 176.6 Å³ per formula unit, formation energy -0.871 eV/atom

---

### Pu2Se3
Space group Pnma (No. 62), 20 atoms in the conventional cell
Cell: a = 11.252 Å, b = 4.084 Å, c = 10.915 Å
Pu ×4 at 0.9908 0.2500 0.6876; neighbours 7 Se at 2.90–2.95 Å
Pu ×4 at 0.1935 0.7500 0.9952; neighbours 8 Se at 2.99–3.42 Å
Se ×4 at 0.0470 0.2500 0.1257; neighbours 5 Pu at 2.92–3.01 Å
Se ×4 at 0.1206 0.7500 0.5553; neighbours 5 Pu at 2.90–3.00 Å
Se ×4 at 0.2291 0.2500 0.7981; neighbours 5 Pu at 2.94–3.42 Å
Volume 125.4 Å³ per formula unit, formation energy -1.972 eV/atom

---

### CoH18N6S2BrO4
Space group P2_1/c (No. 14), 128 atoms in the conventional cell
Cell: a = 7.371 Å, b = 12.726 Å, c = 13.491 Å, β = 92.97 °
Co ×2 at 0.0000 0.5000 0.5000; neighbours 6 N at 1.96 Å
Co ×2 at 0.5000 0.0000 0.5000; neighbours 6 N at 1.96 Å
H ×4 at 0.3085 0.5600 0.5652; neighbours 1 N at 1.02 Å
H ×4 at 0.2993 0.4468 0.4396; neighbours 1 N at 1.02 Å
H ×4 at 0.1569 0.6077 0.6371; neighbours 1 N at 1.02 Å
H ×4 at 0.1537 0.4223 0.3471; neighbours 1 N at 1.04 Å
H ×4 at 0.2159 0.4854 0.6502; neighbours 1 N at 1.02 Å
H ×4 at 0.2252 0.5426 0.3688; neighbours 1 N at 1.02 Å
H ×4 at 0.2357 0.9591 0.3781; neighbours 1 N at 1.02 Å
H ×4 at 0.2721 0.0431 0.6318; neighbours 1 N at 1.02 Å
H ×4 at 0.3354 0.8480 0.4146; neighbours 1 N at 1.02 Å
H ×4 at 0.3705 0.1517 0.5986; neighbours 1 N at 1.02 Å
H ×4 at 0.1964 0.9067 0.4860; neighbours 1 N at 1.02 Å
H ×4 at 0.2138 0.0995 0.5259; neighbours 1 N at 1.02 Å
H ×4 at 0.4110 0.8909 0.6466; neighbours 1 N at 1.02 Å
H ×4 at 0.3653 0.1058 0.3530; neighbours 1 N at 1.02 Å
H ×4 at 0.5195 0.8174 0.5691; neighbours 1 N at 1.02 Å
H ×4 at 0.0016 0.7001 0.5156; neighbours 1 N at 1.02 Å
H ×4 at 0.0278 0.6702 0.3998; neighbours 1 N at 1.02 Å
H ×4 at 0.1716 0.3386 0.5538; neighbours 1 N at 1.02 Å
S ×4 at 0.0180 0.8715 0.6781; neighbours 3 O at 1.46 Å, 1 S at 2.08 Å
S ×4 at 0.0432 0.7284 0.7525; neighbours 1 O at 1.55 Å, 1 S at 2.08 Å
Br ×4 at 0.4927 0.8296 0.9466
N ×4 at 0.1908 0.5423 0.5981; neighbours 3 H at 1.02 Å, 1 Co at 1.96 Å
N ×4 at 0.1852 0.4761 0.4034; neighbours 3 H at 1.02–1.04 Å, 1 Co at 1.96 Å
N ×4 at 0.9636 0.6471 0.4617; neighbours 3 H at 1.02 Å, 1 Co at 1.96 Å
N ×4 at 0.5189 0.8898 0.6020; neighbours 3 H at 1.02 Å, 1 Co at 1.97 Å
N ×4 at 0.2960 0.9206 0.4376; neighbours 3 H at 1.02 Å, 1 Co at 1.96 Å
N ×4 at 0.3229 0.0811 0.5726; neighbours 3 H at 1.02 Å, 1 Co at 1.96 Å
O ×4 at 0.9919 0.8569 0.5699; neighbours 1 S at 1.47 Å
O ×4 at 0.1930 0.9198 0.7059; neighbours 1 S at 1.46 Å
O ×4 at 0.1366 0.0710 0.2843; neighbours 1 S at 1.47 Å
O ×4 at 0.8556 0.6731 0.7464; neighbours 1 S at 1.55 Å
Volume 315.9 Å³ per formula unit, formation energy -0.580 eV/atom